## Crystal structure (calculated, ±0.03 eV per atom)

KTlCo4Se4
Space group P4/mmm (No. 123), 10 atoms in the conventional cell
Cell: a = 3.830 Å, c = 13.430 Å
K ×1 at 0.0000 0.0000 0.5000
Tl ×1 at 0.5000 0.5000 0.0000
Co ×4 at 0.5000 0.0000 0.2513
Se ×2 at 0.0000 0.0000 0.1478
Se ×2 at 0.5000 0.5000 0.6455
Volume 197.0 Å³ per formula unit, formation energy −4.34 eV per formula unit